## Relaxed crystal structures (calculated, from a machine-learned potential, ±1.2 kcal/mol per atom)

LiFeSiO4
Space group Pna2_1 (No. 33), 28 atoms in the conventional cell
Cell: a = 10.895 Å, b = 4.943 Å, c = 6.010 Å
Li ×4 at 0.9214 0.3415 0.4998; neighbours 4 O at 1.90–1.99 Å
Fe ×4 at 0.3329 0.6579 0.2482; neighbours 4 O at 1.87–1.89 Å
Si ×4 at 0.6658 0.3448 0.2508; neighbours 4 O at 1.63 Å
O ×4 at 0.1017 0.2706 0.0242; neighbours 1 Si at 1.63 Å, 1 Fe at 1.89 Å, 1 Li at 1.94 Å
O ×4 at 0.1800 0.8282 0.2316; neighbours 1 Si at 1.63 Å, 1 Fe at 1.87 Å, 1 Li at 1.97 Å
O ×4 at 0.3031 0.2865 0.2708; neighbours 1 Si at 1.64 Å, 1 Fe at 1.87 Å, 1 Li at 1.99 Å
O ×4 at 0.0873 0.2275 0.4743; neighbours 1 Si at 1.63 Å, 1 Fe at 1.89 Å, 1 Li at 1.90 Å
Volume 80.9 Å³ per formula unit, formation energy -393 kcal/mol

Zn2W9O13
Space group P1 (No. 1), 24 atoms in the conventional cell
Cell: a = 2.808 Å, b = 5.531 Å, c = 17.216 Å, α = 93.50 °, β = 93.11 °, γ = 90.45 °
Zn ×1 at 0.7048 0.5363 0.7453; neighbours 5 O at 1.93–2.26 Å
Zn ×1 at 0.5539 0.3248 0.2302; neighbours 6 O at 2.06–2.29 Å
W ×1 at 0.6267 0.9045 0.5210; neighbours 4 O at 2.05 Å, 7 W at 2.81–2.88 Å
W ×1 at 0.2752 0.7137 0.9449; neighbours 5 O at 2.01–2.19 Å, 4 W at 2.66–2.81 Å
W ×1 at 0.5618 0.4468 0.0617; neighbours 3 O at 2.07–2.20 Å, 5 W at 2.55–2.81 Å
W ×1 at 0.1332 0.3512 0.5318; neighbours 4 O at 2.06–2.14 Å, 7 W at 2.81–2.89 Å
W ×1 at 0.5893 0.5235 0.3993; neighbours 3 O at 2.11 Å, 7 W at 2.78–2.89 Å
W ×1 at 0.8331 0.2613 0.9325; neighbours 4 O at 2.05–2.17 Å, 4 W at 2.55–2.81 Å
W ×1 at 0.0073 0.8579 0.1179; neighbours 5 O at 1.93–2.12 Å, 3 W at 2.69–2.81 Å
W ×1 at 0.1738 0.0545 0.6603; neighbours 6 O at 1.88–2.26 Å, 5 W at 2.81–2.86 Å
W ×1 at 0.0704 0.9046 0.3393; neighbours 5 O at 1.92–2.08 Å, 4 W at 2.78–2.81 Å
O ×1 at 0.8471 0.9454 0.0013; neighbours 4 W at 2.01–2.19 Å
O ×1 at 0.2008 0.2905 0.7439; neighbours 1 W at 1.88 Å, 2 Zn at 1.95 Å
O ×1 at 0.0364 0.9386 0.2290; neighbours 2 W at 1.92–1.93 Å
O ×1 at 0.7544 0.5617 0.8667; neighbours 3 W at 2.07–2.10 Å, 1 Zn at 2.08 Å
O ×1 at 0.0576 0.5138 0.1542; neighbours 3 W at 2.04–2.20 Å, 2 Zn at 2.18–2.27 Å
O ×1 at 0.3214 0.0250 0.8834; neighbours 3 W at 2.05–2.08 Å
O ×1 at 0.5200 0.1340 0.1215; neighbours 3 W at 2.06–2.09 Å, 1 Zn at 2.09 Å
O ×1 at 0.6885 0.8640 0.7131; neighbours 1 Zn at 1.93 Å, 2 W at 2.01 Å
O ×1 at 0.5725 0.1806 0.3377; neighbours 1 Zn at 2.06 Å, 3 W at 2.07–2.11 Å
O ×1 at 0.6628 0.3476 0.6249; neighbours 4 W at 2.13–2.26 Å, 1 Zn at 2.26 Å
O ×1 at 0.0576 0.5459 0.3072; neighbours 3 W at 2.03–2.13 Å, 2 Zn at 2.20–2.29 Å
O ×1 at 0.1451 0.7166 0.5807; neighbours 4 W at 2.05–2.25 Å
O ×1 at 0.1063 0.0572 0.4523; neighbours 4 W at 2.05–2.07 Å
Volume 266.4 Å³ per formula unit, formation energy -771 kcal/mol

MgSc8Cu29Ga15
Space group Pm (No. 6), 53 atoms in the conventional cell
Cell: a = 8.420 Å, b = 8.223 Å, c = 11.773 Å, β = 110.92 °
Mg ×1 at 0.4329 0.5000 0.5045; neighbours 7 Cu at 2.40–2.72 Å, 1 Ga at 3.05 Å, 5 Sc at 3.14–3.73 Å
Sc ×2 at 0.8067 0.7780 0.6241; neighbours 10 Cu at 2.76–3.59 Å, 6 Ga at 2.94–3.32 Å, 1 Sc at 3.65 Å, 1 Mg at 3.73 Å
Sc ×2 at 0.1803 0.7799 0.3746; neighbours 9 Cu at 2.84–3.64 Å, 7 Ga at 2.91–3.28 Å, 1 Mg at 3.14 Å, 1 Sc at 3.62 Å
Sc ×1 at 0.2966 0.0000 0.0004; neighbours 8 Cu at 2.86–3.26 Å, 8 Ga at 2.87–2.96 Å, 1 Sc at 3.34 Å
Sc ×1 at 0.6936 0.0000 0.0005; neighbours 8 Ga at 2.89–2.94 Å, 8 Cu at 2.89–3.26 Å, 1 Sc at 3.34 Å
Sc ×1 at 0.6076 0.5000 0.2236; neighbours 15 Cu at 2.82–3.22 Å, 2 Ga at 2.83 Å
Sc ×1 at 0.3808 0.5000 0.7722; neighbours 3 Ga at 2.85–3.28 Å, 14 Cu at 2.86–3.30 Å, 1 Mg at 3.33 Å
Ga ×1 at 0.0926 0.0000 0.7395; neighbours 5 Ga at 2.43–2.78 Å, 4 Cu at 2.59–2.61 Å, 3 Sc at 2.94 Å
Ga ×1 at 0.8966 0.0000 0.2625; neighbours 5 Ga at 2.45–2.77 Å, 4 Cu at 2.56–2.71 Å, 3 Sc at 2.91–2.94 Å
Ga ×1 at 0.3565 0.0000 0.2642; neighbours 5 Ga at 2.45–2.78 Å, 4 Cu at 2.53–2.69 Å, 3 Sc at 2.92–2.96 Å
Ga ×1 at 0.6387 0.0000 0.7415; neighbours 5 Ga at 2.43–2.80 Å, 4 Cu at 2.56 Å, 3 Sc at 2.92–2.94 Å
Ga ×2 at 0.5867 0.8401 0.1824; neighbours 5 Cu at 2.45–2.69 Å, 4 Ga at 2.63–2.78 Å, 3 Sc at 2.83–2.92 Å
Ga ×2 at 0.4041 0.8402 0.8210; neighbours 5 Cu at 2.42–2.61 Å, 4 Ga at 2.63–2.80 Å, 3 Sc at 2.85–2.91 Å
Ga ×1 at 0.0588 0.0000 0.1263; neighbours 3 Ga at 2.45–2.75 Å, 6 Cu at 2.47–2.96 Å, 4 Sc at 2.89–3.28 Å
Ga ×1 at 0.9342 0.0000 0.8763; neighbours 3 Ga at 2.43–2.75 Å, 6 Cu at 2.45–2.98 Å, 4 Sc at 2.87–3.32 Å
Ga ×1 at 0.9945 0.0000 0.5004; neighbours 4 Ga at 2.36–2.64 Å, 4 Cu at 2.63–2.66 Å, 4 Sc at 3.09 Å
Ga ×1 at 0.4964 0.0000 0.5012; neighbours 4 Ga at 2.36–2.65 Å, 4 Cu at 2.62–2.68 Å, 4 Sc at 3.09–3.12 Å
Ga ×1 at 0.6959 0.0000 0.4020; neighbours 6 Ga at 2.36–2.75 Å, 4 Cu at 2.56 Å, 2 Sc at 3.05 Å
Ga ×1 at 0.2933 0.0000 0.5973; neighbours 6 Ga at 2.36–2.80 Å, 4 Cu at 2.48 Å, 2 Sc at 3.04 Å
Ga ×1 at 0.0718 0.5000 0.5064; neighbours 7 Cu at 2.32–2.76 Å, 1 Mg at 3.05 Å, 3 Sc at 3.09–3.28 Å
Cu ×2 at 0.1389 0.7194 0.8454; neighbours 6 Cu at 2.52–2.92 Å, 3 Ga at 2.55–2.98 Å, 3 Sc at 2.95–3.11 Å
Cu ×2 at 0.8487 0.7248 0.1531; neighbours 6 Cu at 2.47–2.92 Å, 3 Ga at 2.54–2.96 Å, 3 Sc at 2.89–3.10 Å
Cu ×2 at 0.2915 0.2693 0.1525; neighbours 6 Cu at 2.43–2.93 Å, 3 Ga at 2.53–2.90 Å, 3 Sc at 2.86–3.13 Å
Cu ×2 at 0.6979 0.2779 0.8464; neighbours 6 Cu at 2.50–2.94 Å, 3 Ga at 2.56–2.97 Å, 3 Sc at 2.93–3.10 Å
Cu ×2 at 0.8429 0.7350 0.3805; neighbours 5 Ga at 2.56–2.76 Å, 5 Cu at 2.57–3.14 Å, 3 Sc at 2.89–3.01 Å
Cu ×2 at 0.1532 0.7467 0.6274; neighbours 5 Ga at 2.43–2.63 Å, 4 Cu at 2.62–3.14 Å, 3 Sc at 2.89–3.08 Å
Cu ×2 at 0.4707 0.2494 0.6327; neighbours 4 Ga at 2.48–2.62 Å, 1 Mg at 2.51 Å, 4 Cu at 2.57–3.20 Å, 3 Sc at 2.88–3.16 Å
Cu ×2 at 0.5266 0.2655 0.3782; neighbours 4 Ga at 2.57–2.69 Å, 5 Cu at 2.60–3.20 Å, 1 Mg at 2.72 Å, 3 Sc at 2.90–3.03 Å
Cu ×1 at 0.9356 0.5000 0.8758; neighbours 11 Cu at 2.42–2.66 Å, 2 Sc at 3.59 Å
Cu ×1 at 0.0496 0.5000 0.1179; neighbours 11 Cu at 2.39–2.71 Å, 2 Sc at 3.64 Å
Cu ×2 at 0.9945 0.7521 0.9996; neighbours 8 Cu at 2.45–2.97 Å, 2 Ga at 2.45–2.47 Å, 2 Sc at 3.26 Å
Cu ×1 at 0.0027 0.5000 0.6895; neighbours 1 Ga at 2.42 Å, 7 Cu at 2.45–2.72 Å, 3 Sc at 2.76–2.98 Å
Cu ×1 at 0.9731 0.5000 0.2958; neighbours 1 Ga at 2.32 Å, 6 Cu at 2.40–2.90 Å, 3 Sc at 2.84–2.89 Å
Cu ×1 at 0.3127 0.5000 0.2862; neighbours 7 Cu at 2.39–3.17 Å, 1 Mg at 2.40 Å, 3 Sc at 2.83–2.91 Å
Cu ×1 at 0.6818 0.5000 0.6944; neighbours 7 Cu at 2.42–2.72 Å, 1 Mg at 2.46 Å, 3 Sc at 2.76–2.99 Å
Cu ×1 at 0.2476 0.5000 0.0042; neighbours 11 Cu at 2.48–3.17 Å, 2 Sc at 3.21–3.30 Å
Cu ×1 at 0.7420 0.5000 0.9999; neighbours 10 Cu at 2.46–2.97 Å, 2 Sc at 3.22–3.26 Å
Cu ×2 at 0.4936 0.6687 0.0000; neighbours 2 Ga at 2.42–2.45 Å, 7 Cu at 2.51–2.94 Å, 4 Sc at 2.82–3.20 Å
Cu ×1 at 0.7413 0.5000 0.4816; neighbours 6 Cu at 2.57–2.72 Å, 1 Ga at 2.69 Å, 1 Mg at 2.71 Å, 3 Sc at 2.77–2.84 Å
Volume 761.5 Å³ per formula unit, formation energy -277 kcal/mol

CoO2
Space group P1 (No. 1), 90 atoms in the conventional cell
Cell: a = 9.021 Å, b = 10.174 Å, c = 10.562 Å, α = 84.91 °, β = 84.06 °, γ = 86.47 °
Co: neighbours 4 to 7 O at 1.71–2.52 Å, 0 to 2 Co at 2.48–2.55 Å
O: neighbours 0 to 1 O at 1.21–1.45 Å, 0 to 4 Co at 1.71–2.52 Å
Volume 32.0 Å³ per formula unit, formation energy -51 kcal/mol


## Relaxed crystal structure (±6 kJ/mol per atom)

### Th2Fe5Co5
Space group Pmmm (No. 47), 12 atoms in the conventional cell
Cell: a = 4.032 Å, b = 5.033 Å, c = 8.742 Å
Th ×1 at 0.0000 0.0000 0.5000
Th ×1 at 0.0000 0.5000 0.0000
Fe ×1 at 0.5000 0.5000 0.5000
Fe ×4 at 0.5000 0.7505 0.7534
Co ×2 at 0.0000 0.0000 0.8231
Co ×2 at 0.0000 0.5000 0.3323
Co ×1 at 0.5000 0.0000 0.0000
Volume 177.4 Å³ per formula unit, formation energy -118 kJ/mol